LiSrCrTi4O11 polymorphs (computed, machine-learned potential, ±7 meV/atom)

A) Pnma, 195.0 Å³ per formula unit, relative energy 15 meV/atom; a = 13.775 Å, b = 5.757 Å, c = 9.833 Å
   Sr: 12 O at 2.62–3.09 Å
   Li: 4 O at 1.92–1.97 Å
   Ti: 6 O at 1.79–2.21 Å, 0 to 2 Ti at 2.87 Å, 0 to 1 Cr at 2.74 Å
   Cr: 6 O at 1.96–1.99 Å, 1 Ti at 2.74 Å
   O: 1 to 3 Ti at 1.79–2.21 Å, 0 to 3 Sr at 2.62–3.09 Å, 0 to 1 Cr at 1.96–1.99 Å, 0 to 1 Li at 1.92–1.97 Å
B) Pnma, 194.3 Å³ per formula unit, relative energy 13 meV/atom; a = 13.703 Å, b = 5.760 Å, c = 9.846 Å
   Sr: 12 O at 2.63–3.11 Å
   Li: 4 O at 1.92–1.99 Å
   Ti: 6 O at 1.81–2.12 Å, 0 to 2 Ti at 2.87–2.89 Å, 0 to 1 Cr at 2.76 Å
   Cr: 6 O at 1.94–2.04 Å, 1 Ti at 2.76 Å
   O: 0 to 1 Li at 1.92–1.99 Å, 1 to 3 Ti at 1.81–2.12 Å, 0 to 1 Cr at 1.94–2.04 Å, 0 to 3 Sr at 2.63–3.11 Å
C) P2_1/c, 194.0 Å³ per formula unit, relative energy 0 meV/atom; a = 5.733 Å, b = 13.746 Å, c = 11.369 Å, β = 120.0 °
   Sr: 12 O at 2.61–3.13 Å
   Li: 4 O at 1.91–2.01 Å
   Ti: 6 O at 1.83–2.19 Å, 0 to 1 Ti at 2.82 Å
   Cr: 6 O at 1.94–2.00 Å
   O: 2 to 3 Ti at 1.83–2.19 Å, 0 to 3 Sr at 2.61–3.13 Å, 0 to 1 Cr at 1.94–2.00 Å, 0 to 1 Li at 1.91–2.01 Å
D) Pna2_1, 194.0 Å³ per formula unit, relative energy 0 meV/atom; a = 13.746 Å, b = 9.845 Å, c = 5.733 Å
   Sr: 12 O at 2.61–3.13 Å
   Li: 4 O at 1.91–2.00 Å
   Ti: 6 O at 1.82–2.21 Å, 0 to 1 Ti at 2.82 Å
   Cr: 6 O at 1.93–2.00 Å
   O: 2 to 3 Ti at 1.82–2.21 Å, 0 to 1 Cr at 1.93–2.00 Å, 0 to 3 Sr at 2.61–3.13 Å, 0 to 1 Li at 1.91–2.00 Å